Relaxed crystal structures (calculated, ±0.07 eV per atom)

UH6C2N3SeO7
Space group P-1 (No. 2), 40 atoms in the conventional cell
Cell: a = 7.114 Å, b = 7.462 Å, c = 8.824 Å, α = 86.76 °, β = 74.51 °, γ = 80.87 °
U ×2 at 0.8550 0.2600 0.8048; neighbours 7 O at 1.79–2.52 Å
H ×2 at 0.5581 0.8988 0.7040; neighbours 1 N at 1.02 Å
H ×2 at 0.3409 0.8555 0.8373; neighbours 1 N at 1.01 Å
H ×2 at 0.2108 0.5837 0.5838; neighbours 1 N at 1.01 Å
H ×2 at 0.1722 0.6427 0.7745; neighbours 1 N at 1.01 Å
H ×2 at 0.4824 0.6714 0.3938; neighbours 1 N at 1.01 Å
H ×2 at 0.6442 0.7808 0.4545; neighbours 1 N at 1.02 Å
C ×2 at 0.1035 0.0234 0.4842; neighbours 2 O at 1.25 Å, 1 C at 1.52 Å
C ×2 at 0.4003 0.7376 0.6256; neighbours 3 N at 1.32–1.35 Å
Se ×2 at 0.7082 0.6773 0.0402; neighbours 3 O at 1.68–1.70 Å
N ×2 at 0.4443 0.8259 0.7350; neighbours 2 H at 1.01 Å, 1 C at 1.33 Å
N ×2 at 0.2272 0.6733 0.6593; neighbours 2 H at 1.01 Å, 1 C at 1.35 Å
N ×2 at 0.5249 0.7142 0.4847; neighbours 2 H at 1.01 Å, 1 C at 1.32 Å
O ×2 at 0.8626 0.4427 0.6642; neighbours 1 U at 1.79 Å
O ×2 at 0.8308 0.0789 0.9476; neighbours 1 U at 1.79 Å
O ×2 at 0.1342 0.1174 0.5852; neighbours 1 C at 1.25 Å, 1 U at 2.52 Å
O ×2 at 0.2252 0.9633 0.3604; neighbours 1 C at 1.25 Å, 1 U at 2.50 Å
O ×2 at 0.7699 0.4493 0.0138; neighbours 1 Se at 1.70 Å, 1 U at 2.28 Å
O ×2 at 0.4817 0.6864 0.1657; neighbours 1 Se at 1.69 Å, 1 U at 2.31 Å
O ×2 at 0.8386 0.7061 0.1672; neighbours 1 Se at 1.68 Å, 1 U at 2.31 Å
Volume 222.8 Å³ per formula unit, formation energy -23.14 eV per formula unit

Cs7Au5O2
Space group Immm (No. 71), 28 atoms in the conventional cell
Cell: a = 5.934 Å, b = 9.561 Å, c = 16.984 Å
Cs ×8 at 0.0000 0.7792 0.3305; neighbours 1 O at 2.88 Å, 7 Au at 3.57–4.01 Å, 1 Cs at 3.93 Å
Cs ×4 at 0.5000 0.7902 0.5000; neighbours 2 O at 2.97 Å, 6 Au at 3.58–3.73 Å
Cs ×2 at 0.5000 0.0000 0.0000; neighbours 2 O at 2.77 Å, 4 Au at 3.87 Å, 4 Cs at 3.93 Å
Au ×4 at 0.0000 0.0000 0.1459; neighbours 10 Cs at 3.72–4.01 Å
Au ×4 at 0.5000 0.0000 0.3149; neighbours 8 Cs at 3.64–3.73 Å
Au ×2 at 0.5000 0.5000 0.0000; neighbours 2 O at 2.01 Å, 8 Cs at 3.57 Å
O ×4 at 0.5000 0.2902 0.0000; neighbours 1 Au at 2.01 Å, 5 Cs at 2.77–2.97 Å
Volume 481.8 Å³ per formula unit, formation energy -8.63 eV per formula unit

NiDy2RuO6
Space group P2_1/c (No. 14), 20 atoms in the conventional cell
Cell: a = 5.228 Å, b = 5.713 Å, c = 9.135 Å, β = 124.84 °
Dy ×4 at 0.7238 0.4208 0.2507; neighbours 9 O at 2.24–3.18 Å
Ni ×2 at 0.0000 0.0000 0.5000; neighbours 6 O at 2.02–2.07 Å
Ru ×2 at 0.5000 0.0000 0.0000; neighbours 6 O at 1.97–2.03 Å
O ×4 at 0.8664 0.0439 0.2459; neighbours 1 Ru at 1.97 Å, 1 Ni at 2.02 Å, 3 Dy at 2.24–3.18 Å
O ×4 at 0.3809 0.6950 0.0603; neighbours 1 Ru at 2.03 Å, 1 Ni at 2.06 Å, 3 Dy at 2.27–2.65 Å
O ×4 at 0.2425 0.1894 0.0572; neighbours 1 Ru at 2.01 Å, 1 Ni at 2.07 Å, 3 Dy at 2.26–2.63 Å
Volume 112.0 Å³ per formula unit, formation energy -25.46 eV per formula unit

Sb2Te2O9
Space group P2_1/c (No. 14), 104 atoms in the conventional cell
Cell: a = 21.692 Å, b = 4.827 Å, c = 14.532 Å, β = 109.26 °
Sb ×4 at 0.6527 0.7139 0.4889; neighbours 6 O at 1.93–2.03 Å
Sb ×4 at 0.1585 0.7177 0.1664; neighbours 6 O at 1.92–2.01 Å
Sb ×4 at 0.5524 0.2827 0.8307; neighbours 6 O at 1.94–2.01 Å
Sb ×4 at 0.0548 0.2177 0.2198; neighbours 6 O at 1.92–2.02 Å
Te ×4 at 0.9377 0.8318 0.5527; neighbours 4 O at 1.89–2.39 Å
Te ×4 at 0.7192 0.6674 0.3090; neighbours 3 O at 1.84–1.89 Å
Te ×4 at 0.4406 0.8393 0.8910; neighbours 3 O at 1.87–1.90 Å
Te ×4 at 0.2333 0.8201 0.4198; neighbours 3 O at 1.87 Å
O ×4 at 0.5093 0.3953 0.4191; neighbours 1 Te at 1.90 Å, 1 Sb at 2.01 Å
O ×4 at 0.2948 0.3654 0.0874; neighbours 1 Te at 1.89 Å, 1 Sb at 1.97 Å
O ×4 at 0.7387 0.9515 0.0737; neighbours 1 Te at 1.87 Å, 1 Sb at 2.03 Å
O ×4 at 0.8752 0.0675 0.4644; neighbours 1 Te at 1.91 Å, 1 Sb at 1.94 Å
O ×4 at 0.0935 0.4888 0.6379; neighbours 2 Sb at 1.94 Å
O ×4 at 0.4033 0.9360 0.7579; neighbours 1 Te at 1.89 Å, 1 Sb at 1.99 Å
O ×4 at 0.7898 0.0866 0.7132; neighbours 1 Te at 1.88 Å, 1 Sb at 1.98 Å
O ×4 at 0.1172 0.9850 0.7437; neighbours 2 Sb at 1.92 Å
O ×4 at 0.5286 0.5156 0.2341; neighbours 2 Sb at 1.96 Å
O ×4 at 0.6179 0.9005 0.0901; neighbours 1 Te at 1.87 Å, 1 Sb at 1.94 Å
O ×4 at 0.6832 0.4560 0.0701; neighbours 1 Te at 1.89 Å, 1 Sb at 1.96 Å
O ×4 at 0.0021 0.3880 0.0909; neighbours 1 Te at 1.89 Å, 1 Sb at 2.02 Å
O ×4 at 0.2335 0.4597 0.2132; neighbours 1 Te at 1.84 Å, 1 Sb at 1.98 Å
O ×4 at 0.8970 0.5732 0.1459; neighbours 1 Te at 1.90 Å, 1 Sb at 2.01 Å
O ×4 at 0.3652 0.9029 0.0991; neighbours 2 Sb at 1.93–1.96 Å
O ×4 at 0.5726 0.5887 0.9226; neighbours 2 Sb at 1.94 Å
O ×4 at 0.0085 0.4108 0.2989; neighbours 2 Sb at 1.98 Å, 1 Te at 2.39 Å
O ×4 at 0.7875 0.4512 0.3929; neighbours 1 Te at 1.89 Å, 1 Sb at 2.01 Å
Volume 179.5 Å³ per formula unit, formation energy -17.85 eV per formula unit

CaB2C2
Space group P4_2/mmc (No. 131), 10 atoms in the conventional cell
Cell: a = 3.783 Å, c = 7.468 Å
Ca ×2 at 0.0000 0.0000 0.7500; neighbours 8 C at 2.75 Å, 8 B at 2.78 Å, 6 Ca at 3.73–3.78 Å
B ×4 at 0.5000 0.7827 0.5000; neighbours 2 C at 1.60 Å, 1 B at 1.64 Å, 4 Ca at 2.78 Å
C ×4 at 0.5000 0.8145 0.0000; neighbours 1 C at 1.40 Å, 2 B at 1.60 Å, 4 Ca at 2.75 Å
Volume 53.4 Å³ per formula unit, formation energy -1.07 eV per formula unit

LiFePO4
Space group Pnma (No. 62), 28 atoms in the conventional cell
Cell: a = 10.241 Å, b = 5.968 Å, c = 4.659 Å
Li ×4 at 0.0000 0.5000 0.0000; neighbours 6 O at 2.07–2.16 Å
Fe ×4 at 0.7810 0.7500 0.5266; neighbours 6 O at 2.05–2.23 Å
P ×4 at 0.0939 0.7500 0.4174; neighbours 4 O at 1.52–1.55 Å
O ×4 at 0.0957 0.7500 0.7433; neighbours 1 P at 1.52 Å, 2 Li at 2.15 Å, 1 Fe at 2.18 Å
O ×8 at 0.8348 0.0456 0.7169; neighbours 1 P at 1.55 Å, 2 Fe at 2.05–2.23 Å, 1 Li at 2.16 Å
O ×4 at 0.0447 0.2500 0.7085; neighbours 1 P at 1.54 Å, 2 Li at 2.07 Å, 1 Fe at 2.09 Å
Volume 71.2 Å³ per formula unit, formation energy -16.68 eV per formula unit

Sm5Ir3
Space group P4/ncc (No. 130), 32 atoms in the conventional cell, origin choice 2
Cell: a = 11.002 Å, c = 6.326 Å
Sm ×16 at 0.3385 0.0406 0.8744; neighbours 5 Ir at 2.90–3.16 Å, 10 Sm at 3.44–4.10 Å
Sm ×4 at 0.2500 0.7500 0.0000; neighbours 4 Ir at 2.87 Å, 10 Sm at 3.16–4.10 Å
Ir ×8 at 0.4040 0.5960 0.7500; neighbours 8 Sm at 2.87–3.16 Å
Ir ×4 at 0.2500 0.2500 0.6162; neighbours 8 Sm at 2.93–2.99 Å, 2 Ir at 3.16 Å
Volume 191.4 Å³ per formula unit, formation energy -5.41 eV per formula unit

CsYbSe2
Space group P6_3/mmc (No. 194), 8 atoms in the conventional cell
Cell: a = 4.148 Å, c = 16.462 Å
Cs ×2 at 0.3333 0.6667 0.7500; neighbours 6 Se at 3.53 Å
Yb ×2 at 0.0000 0.0000 0.0000; neighbours 6 Se at 2.84 Å
Se ×4 at 0.6667 0.3333 0.9074; neighbours 3 Yb at 2.84 Å, 3 Cs at 3.53 Å
Volume 122.7 Å³ per formula unit, formation energy -7.33 eV per formula unit